Relaxed crystal structures (computed, ±1.2 kcal/mol per atom)

Ba2MgPrRuO6
Space group Immm (No. 71), 22 atoms in the conventional cell
Cell: a = 5.951 Å, b = 6.085 Å, c = 9.243 Å
Ba ×4 at 0.5000 0.5000 0.8107; neighbours 12 O at 2.85–3.50 Å
Pr ×2 at 0.0000 0.5000 0.5000; neighbours 6 O at 2.23–2.48 Å
Mg ×2 at 0.0000 0.0000 0.0000; neighbours 4 O at 2.01 Å
Ru ×2 at 0.5000 0.0000 0.5000; neighbours 6 O at 2.03–2.14 Å
O ×8 at 0.2232 0.7527 0.0000; neighbours 1 Mg at 2.01 Å, 1 Ru at 2.03 Å, 1 Pr at 2.23 Å, 4 Ba at 2.85–3.50 Å
O ×4 at 0.5000 0.0000 0.7319; neighbours 1 Ru at 2.14 Å, 1 Pr at 2.48 Å, 4 Ba at 3.00–3.13 Å
Volume 167.3 Å³ per formula unit, formation energy -601 kcal/mol

La12Ge5S28
Space group P1 (No. 1), 45 atoms in the conventional cell
Cell: a = 10.278 Å, b = 11.627 Å, c = 11.799 Å, α = 119.48 °, β = 115.82 °, γ = 90.01 °
La ×1 at 0.7661 0.9397 0.1315; neighbours 8 S at 2.86–3.06 Å
La ×1 at 0.7726 0.4212 0.1196; neighbours 8 S at 2.82–3.42 Å
La ×1 at 0.8777 0.1871 0.6538; neighbours 8 S at 2.82–3.45 Å
La ×1 at 0.8694 0.6916 0.6317; neighbours 8 S at 2.90–3.05 Å
La ×1 at 0.3667 0.9972 0.2421; neighbours 8 S at 2.89–3.03 Å
La ×1 at 0.3454 0.4720 0.2211; neighbours 8 S at 2.82–3.40 Å
La ×1 at 0.2237 0.0626 0.8803; neighbours 8 S at 2.83–3.16 Å
La ×1 at 0.2334 0.5440 0.8659; neighbours 8 S at 2.90–3.19 Å
La ×1 at 0.1363 0.7934 0.3685; neighbours 8 S at 2.88–3.20 Å
La ×1 at 0.1188 0.2974 0.3447; neighbours 8 S at 2.81–3.20 Å
La ×1 at 0.6540 0.0096 0.7755; neighbours 8 S at 2.83–3.15 Å
La ×1 at 0.6342 0.4954 0.7677; neighbours 8 S at 2.89–3.18 Å
Ge ×1 at 0.3353 0.6611 0.6683; neighbours 4 S at 2.17–2.23 Å
Ge ×1 at 0.3317 0.1569 0.6659; neighbours 4 S at 2.19–2.23 Å
Ge ×1 at 0.6720 0.2470 0.3354; neighbours 4 S at 2.17–2.23 Å
Ge ×1 at 0.6606 0.7430 0.3293; neighbours 4 S at 2.17–2.23 Å
Ge ×1 at 0.0018 0.7530 0.0003; neighbours 6 S at 2.42–2.49 Å
S ×1 at 0.3254 0.3376 0.6521; neighbours 1 Ge at 2.19 Å, 3 La at 3.01–3.08 Å
S ×1 at 0.3419 0.8543 0.6819; neighbours 1 Ge at 2.17 Å, 3 La at 3.04–3.12 Å
S ×1 at 0.6655 0.4308 0.3300; neighbours 1 Ge at 2.17 Å, 3 La at 3.02–3.10 Å
S ×1 at 0.6662 0.9329 0.3351; neighbours 1 Ge at 2.17 Å, 3 La at 3.02–3.09 Å
S ×1 at 0.0922 0.5052 0.2623; neighbours 4 La at 2.84–2.99 Å
S ×1 at 0.0818 0.9812 0.2342; neighbours 1 Ge at 2.48 Å, 4 La at 2.87–3.20 Å
S ×1 at 0.7670 0.7890 0.8479; neighbours 1 Ge at 2.49 Å, 4 La at 2.90–3.18 Å
S ×1 at 0.7357 0.2885 0.8290; neighbours 4 La at 2.82–3.02 Å
S ×1 at 0.1528 0.8251 0.9206; neighbours 1 Ge at 2.46 Å, 4 La at 2.91–3.19 Å
S ×1 at 0.1692 0.3269 0.9052; neighbours 4 La at 2.82–3.02 Å
S ×1 at 0.9169 0.5279 0.7723; neighbours 1 Ge at 2.42 Å, 4 La at 2.90–3.45 Å
S ×1 at 0.9055 0.9861 0.7316; neighbours 4 La at 2.83–2.98 Å
S ×1 at 0.2647 0.2102 0.1746; neighbours 4 La at 2.81–3.01 Å
S ×1 at 0.2310 0.7130 0.1456; neighbours 1 Ge at 2.44 Å, 4 La at 2.91–3.40 Å
S ×1 at 0.8263 0.1683 0.0930; neighbours 4 La at 2.82–3.01 Å
S ×1 at 0.8578 0.6826 0.0846; neighbours 1 Ge at 2.43 Å, 4 La at 2.91–3.42 Å
S ×1 at 0.4176 0.5155 0.5245; neighbours 1 Ge at 2.21 Å, 3 La at 2.89–3.09 Å
S ×1 at 0.4139 0.0100 0.5202; neighbours 1 Ge at 2.23 Å, 3 La at 2.95–3.03 Å
S ×1 at 0.4805 0.6998 0.8962; neighbours 1 Ge at 2.23 Å, 3 La at 2.90–3.06 Å
S ×1 at 0.4762 0.1960 0.8919; neighbours 1 Ge at 2.21 Å, 3 La at 2.94–3.05 Å
S ×1 at 0.1080 0.5480 0.5884; neighbours 1 Ge at 2.22 Å, 3 La at 2.97–3.05 Å
S ×1 at 0.1048 0.0402 0.5817; neighbours 1 Ge at 2.22 Å, 3 La at 2.88–3.06 Å
S ×1 at 0.6017 0.2503 0.4898; neighbours 1 Ge at 2.22 Å, 3 La at 2.90–2.99 Å
S ×1 at 0.5731 0.7378 0.4697; neighbours 1 Ge at 2.23 Å, 3 La at 2.95–3.14 Å
S ×1 at 0.5194 0.0582 0.1091; neighbours 1 Ge at 2.23 Å, 3 La at 2.86–3.09 Å
S ×1 at 0.5196 0.5548 0.1032; neighbours 1 Ge at 2.21 Å, 3 La at 3.00–3.09 Å
S ×1 at 0.9001 0.2162 0.4256; neighbours 1 Ge at 2.23 Å, 3 La at 2.98–3.10 Å
S ×1 at 0.8851 0.7036 0.3983; neighbours 1 Ge at 2.22 Å, 3 La at 2.90–3.00 Å
Volume 1062.6 Å³ per formula unit, formation energy -1913 kcal/mol

Eu2NiIn3
Space group Pmm2 (No. 25), 6 atoms in the conventional cell
Cell: a = 3.840 Å, b = 4.757 Å, c = 8.399 Å
Eu ×1 at 0.5000 0.5000 0.0246; neighbours 2 Ni at 3.20 Å, 10 In at 3.33–3.71 Å, 6 Eu at 3.84–4.76 Å
Eu ×1 at 0.5000 0.0000 0.4853; neighbours 8 In at 3.20–3.50 Å, 4 Ni at 3.33 Å, 6 Eu at 3.84–4.76 Å
In ×1 at 0.0000 0.0000 0.8343; neighbours 3 In at 2.85–2.91 Å, 6 Eu at 3.45–3.50 Å
In ×1 at 0.0000 0.0000 0.1808; neighbours 2 Ni at 2.68 Å, 1 In at 2.91 Å, 6 Eu at 3.20–3.33 Å
In ×1 at 0.0000 0.5000 0.6464; neighbours 1 Ni at 2.67 Å, 2 In at 2.85 Å, 6 Eu at 3.34–3.71 Å
Ni ×1 at 0.0000 0.5000 0.3286; neighbours 3 In at 2.67 Å, 6 Eu at 3.20–3.33 Å
Volume 153.4 Å³ per formula unit, formation energy -58 kcal/mol


Relaxed crystal structure (±0.05 eV per atom)

FeTiH2
Space group Cmmm (No. 65), 16 atoms in the conventional cell
Cell: a = 6.195 Å, b = 6.963 Å, c = 2.790 Å
Ti ×4 at 0.0000 0.2819 0.5000; neighbours 7 H at 1.96–2.10 Å, 8 Fe at 2.73–2.75 Å, 2 Ti at 2.79 Å
Fe ×4 at 0.7930 0.0000 0.0000; neighbours 5 H at 1.76–1.89 Å, 1 Fe at 2.56 Å, 8 Ti at 2.73–2.75 Å
H ×4 at 0.7500 0.7500 0.0000; neighbours 2 Fe at 1.76 Å, 4 Ti at 2.10 Å
H ×2 at 0.5000 0.0000 0.0000; neighbours 2 Fe at 1.82 Å, 4 Ti at 2.06 Å
H ×2 at 0.0000 0.0000 0.5000; neighbours 4 Fe at 1.89 Å, 2 Ti at 1.96 Å
Volume 30.1 Å³ per formula unit, formation energy -0.90 eV per formula unit